Crystal structures (computed, ±0.05 eV/atom)

AlNCl4
Space group Pnma (No. 62), 24 atoms in the conventional cell
Cell: a = 11.753 Å, b = 5.273 Å, c = 10.269 Å
Al ×4 at 0.0748 0.7500 0.8268; neighbours 4 Cl at 2.07–2.23 Å
N ×4 at 0.1780 0.7500 0.2497
Cl ×4 at 0.2324 0.7500 0.9168; neighbours 1 Al at 2.07 Å
Cl ×4 at 0.9205 0.7500 0.9260; neighbours 1 Al at 2.08 Å
Cl ×8 at 0.0704 0.4955 0.6539; neighbours 1 Al at 2.23 Å
Volume 159.1 Å³ per formula unit, formation energy -0.239 eV/atom

Li7Sb2S2
Space group P-1 (No. 2), 22 atoms in the conventional cell
Cell: a = 5.640 Å, b = 8.695 Å, c = 8.735 Å, α = 78.22 °, β = 84.04 °, γ = 86.20 °
Li ×2 at 0.5182 0.1790 0.9417; neighbours 2 S at 2.41 Å, 2 Sb at 2.93–3.04 Å
Li ×2 at 0.0032 0.7520 0.8004; neighbours 2 S at 2.34 Å, 2 Sb at 2.78–3.01 Å
Li ×2 at 0.5190 0.6222 0.6862; neighbours 1 S at 2.41 Å, 3 Sb at 2.93–3.30 Å
Li ×2 at 0.1717 0.6270 0.4751; neighbours 1 S at 2.38 Å, 2 Sb at 2.78–2.84 Å
Li ×2 at 0.5075 0.0297 0.6563; neighbours 3 S at 2.37–2.41 Å, 1 Sb at 3.05 Å
Li ×2 at 0.0332 0.1351 0.9164; neighbours 2 S at 2.34 Å, 2 Sb at 2.70–2.76 Å
Li ×2 at 0.0037 0.0669 0.6251; neighbours 3 S at 2.41–2.45 Å, 1 Sb at 3.01 Å
Sb ×2 at 0.8622 0.4437 0.8923; neighbours 5 Li at 2.76–3.04 Å, 2 Sb at 2.91 Å
Sb ×2 at 0.2506 0.3441 0.6813; neighbours 8 Li at 2.70–3.30 Å, 1 Sb at 2.92 Å
S ×2 at 0.7613 0.9644 0.8627; neighbours 7 Li at 2.34–2.41 Å
S ×2 at 0.2672 0.8444 0.5798; neighbours 7 Li at 2.35–2.45 Å
Volume 208.3 Å³ per formula unit, formation energy -1.039 eV/atom

Mg6NbSi
Space group Amm2 (No. 38), 16 atoms in the conventional cell
Cell: a = 4.837 Å, b = 6.147 Å, c = 10.627 Å
Mg ×4 at 0.0000 0.2566 0.0847; neighbours 1 Si at 2.78 Å, 8 Mg at 2.97–3.16 Å, 2 Nb at 3.03 Å
Mg ×2 at 0.0000 0.5000 0.8304; neighbours 10 Mg at 2.97–3.09 Å, 2 Si at 3.08 Å
Mg ×4 at 0.5000 0.2488 0.9220; neighbours 8 Mg at 2.97–3.11 Å, 2 Nb at 2.97–3.16 Å, 2 Si at 3.12 Å
Mg ×2 at 0.5000 0.5000 0.6684; neighbours 10 Mg at 2.97–3.11 Å, 2 Nb at 3.08 Å
Nb ×2 at 0.5000 0.5000 0.1819; neighbours 2 Si at 2.75 Å, 10 Mg at 2.97–3.16 Å
Si ×2 at 0.0000 0.5000 0.3057; neighbours 2 Nb at 2.75 Å, 8 Mg at 2.78–3.12 Å
Volume 158.0 Å³ per formula unit, formation energy 0.129 eV/atom